## Crystal structures (calculated, from a machine-learned potential, ±0.05 eV/atom)

### BaTiGe3O9
Space group P-6c2 (No. 188), 28 atoms in the conventional cell
Cell: a = 6.782 Å, c = 10.156 Å
Ba ×2 at 0.3333 0.6667 0.0000; neighbours 12 O at 2.78–3.46 Å
Ti ×2 at 0.0000 0.0000 0.0000; neighbours 6 O at 1.94 Å
Ge ×6 at 0.7445 0.1105 0.2500; neighbours 4 O at 1.72–1.77 Å
O ×12 at 0.2240 0.2478 0.1077; neighbours 1 Ge at 1.72 Å, 1 Ti at 1.94 Å, 1 Ba at 2.78 Å
O ×6 at 0.4625 0.0598 0.2500; neighbours 2 Ge at 1.75–1.77 Å, 2 Ba at 3.46 Å
Volume 202.3 Å³ per formula unit, formation energy -2.515 eV/atom
Same arrangement of atoms: BaSnGe3O9, KBe3ZnF9, RbNbGe3O9, BaTiSi3O9

---

### LiFeSiO4
Space group Pnma (No. 62), 28 atoms in the conventional cell
Cell: a = 10.028 Å, b = 5.760 Å, c = 4.725 Å
Li ×4 at 0.5000 0.5000 0.0000; neighbours 6 O at 2.05–2.19 Å
Fe ×4 at 0.7729 0.7500 0.9942; neighbours 6 O at 1.95–2.11 Å
Si ×4 at 0.9068 0.2500 0.9403; neighbours 4 O at 1.60–1.65 Å
O ×4 at 0.4438 0.7500 0.3108; neighbours 1 Si at 1.62 Å, 1 Fe at 1.95 Å, 2 Li at 2.13 Å
O ×4 at 0.6009 0.7500 0.7785; neighbours 1 Si at 1.60 Å, 1 Fe at 2.00 Å, 2 Li at 2.05 Å
O ×8 at 0.3279 0.4663 0.7169; neighbours 1 Si at 1.65 Å, 2 Fe at 1.99–2.11 Å, 1 Li at 2.19 Å
Volume 68.2 Å³ per formula unit, formation energy -2.511 eV/atom

---

### LiCuO2
Space group R-3m (No. 166), 12 atoms in the conventional cell
Cell: a = 2.878 Å, c = 14.174 Å
Li ×3 at 0.3333 0.6667 0.1667; neighbours 6 O at 2.10 Å
Cu ×3 at 0.0000 0.0000 0.0000; neighbours 6 O at 1.98 Å
O ×6 at 0.0000 0.0000 0.2571; neighbours 3 Cu at 1.98 Å, 3 Li at 2.10 Å
Volume 33.9 Å³ per formula unit, formation energy -1.186 eV/atom
Same arrangement of atoms: LaUS2, YbPrSe2, CeNdS2, YbTmS2

---

### BaCuAs
Space group P6_3/mmc (No. 194), 6 atoms in the conventional cell
Cell: a = 4.349 Å, c = 9.030 Å
Ba ×2 at 0.0000 0.0000 0.5000; neighbours 6 As at 3.38 Å, 6 Cu at 3.38 Å, 8 Ba at 4.35–4.51 Å
Cu ×2 at 0.6667 0.3333 0.2500; neighbours 3 As at 2.51 Å, 6 Ba at 3.38 Å
As ×2 at 0.3333 0.6667 0.2500; neighbours 3 Cu at 2.51 Å, 6 Ba at 3.38 Å
Volume 74.0 Å³ per formula unit, formation energy -0.938 eV/atom
Same arrangement of atoms: BaAuAs, EuPdP, SrZnSn, SrCuAs

---

### ScFe2
Space group P6_3/mmc (No. 194), 12 atoms in the conventional cell
Cell: a = 4.960 Å, c = 8.092 Å
Sc ×4 at 0.6667 0.3333 0.9372; neighbours 12 Fe at 2.90 Å, 4 Sc at 3.03 Å
Fe ×2 at 0.0000 0.0000 0.0000; neighbours 6 Fe at 2.49 Å, 6 Sc at 2.91 Å
Fe ×6 at 0.1683 0.3366 0.7500; neighbours 6 Fe at 2.46–2.50 Å, 6 Sc at 2.90 Å
Volume 43.1 Å³ per formula unit, formation energy -0.205 eV/atom
Same arrangement of atoms: ScTc2, HoFe2, LuOs2, ZrV2

---

### Sr2LaCl7
Space group P2_1/c (No. 14), 40 atoms in the conventional cell
Cell: a = 6.744 Å, b = 15.133 Å, c = 10.295 Å, β = 90.80 °
Sr ×4 at 0.2274 0.4375 0.3264; neighbours 9 Cl at 3.01–3.23 Å
Sr ×4 at 0.2276 0.7765 0.4453; neighbours 9 Cl at 2.99–3.27 Å
La ×4 at 0.2822 0.1273 0.2868; neighbours 7 Cl at 2.76–2.89 Å
Cl ×4 at 0.4870 0.7827 0.2017; neighbours 1 La at 2.82 Å, 3 Sr at 3.05–3.27 Å
Cl ×4 at 0.4893 0.6008 0.4363; neighbours 1 La at 2.81 Å, 3 Sr at 3.13–3.23 Å
Cl ×4 at 0.3345 0.5708 0.1222; neighbours 1 La at 2.87 Å, 2 Sr at 3.01 Å
Cl ×4 at 0.2188 0.3472 0.0523; neighbours 1 La at 2.80 Å, 2 Sr at 3.14–3.20 Å
Cl ×4 at 0.1795 0.9509 0.2978; neighbours 1 La at 2.76 Å, 2 Sr at 3.02–3.06 Å
Cl ×4 at 0.0023 0.1026 0.0754; neighbours 1 La at 2.89 Å, 3 Sr at 3.06–3.12 Å
Cl ×4 at 0.9952 0.2614 0.3116; neighbours 1 La at 2.82 Å, 3 Sr at 2.99–3.09 Å
Volume 262.6 Å³ per formula unit, formation energy -2.800 eV/atom

## Crystal structure (±1.2 kcal/mol per atom)

Zr2V3Si
Space group P6_3/mmc (No. 194), 12 atoms in the conventional cell
Cell: a = 5.156 Å, c = 8.555 Å
Zr ×4 at 0.6667 0.3333 0.9411; neighbours 9 V at 3.00–3.05 Å, 3 Si at 3.02 Å, 4 Zr at 3.14–3.27 Å
V ×6 at 0.1738 0.3475 0.7500; neighbours 4 V at 2.47–2.69 Å, 2 Si at 2.64 Å, 6 Zr at 3.00–3.05 Å
Si ×2 at 0.0000 0.0000 0.0000; neighbours 6 V at 2.64 Å, 6 Zr at 3.02 Å
Volume 98.5 Å³ per formula unit, formation energy -43 kcal/mol
Same arrangement of atoms: Ti2Cr3Si, Ta2Ni3Ge, Er2CoAl3, Mo2Co3Si